## Polymorphs of CeNiGe (calculated, machine-learned potential, ±1.9 kJ/mol)

A) P6_3/mmc, 58.9 Å³ per formula unit, energy above the lowest 2.5 kJ/mol
   Ce: 6 Ni at 3.10 Å, 6 Ge at 3.10 Å, 8 Ce at 3.87–4.20 Å
   Ni: 3 Ge at 2.42 Å, 6 Ce at 3.10 Å
   Ge: 3 Ni at 2.42 Å, 6 Ce at 3.10 Å

B) Pnma, 56.4 Å³ per formula unit, energy above the lowest 0.0 kJ/mol
   Ce: 6 Ni at 2.95–3.30 Å, 6 Ge at 3.01–3.15 Å, 8 Ce at 3.66–4.77 Å
   Ni: 4 Ge at 2.49–2.79 Å, 6 Ce at 2.95–3.30 Å
   Ge: 4 Ni at 2.49–2.79 Å, 6 Ce at 3.01–3.15 Å


## Polymorphs of CeNiSb3 (±3 kJ/mol)

A) Pbcm, 117.9 Å³ per formula unit, relative energy 0.0 kJ/mol
   Ce: 9 Sb at 3.18–3.40 Å, 2 Ni at 3.25–3.56 Å, 4 Ce at 4.12–4.58 Å
   Ni: 6 Sb at 2.55–2.66 Å, 0 to 1 Ni at 2.72 Å, 2 Ce at 3.25–3.56 Å
   Sb: 1 to 5 Sb at 3.05–3.31 Å, 1 to 4 Ce at 3.18–3.40 Å, 0 to 4 Ni at 2.55–2.66 Å
B) Pbcm, 117.4 Å³ per formula unit, relative energy 2.0 kJ/mol
   Ce: 9 Sb at 3.19–3.39 Å, 2 Ni at 3.27–3.54 Å, 4 Ce at 4.20–4.45 Å
   Ni: 6 Sb at 2.55–2.66 Å, 1 Ni at 2.77 Å, 2 Ce at 3.27–3.54 Å
   Sb: 0 to 4 Ni at 2.55–2.66 Å, 1 to 4 Sb at 3.01–3.19 Å, 1 to 4 Ce at 3.19–3.39 Å


## Polymorphs of CeO2 (±1.9 kJ/mol)

a) P4_2/mnm, 46.3 Å³ per formula unit, energy above the lowest 57.8 kJ/mol; a = 5.079 Å, c = 3.588 Å
   Ce (0.000, 0.000, 0.500): 6 O at 2.24 Å
   O (0.312, 0.688, 0.500): 3 Ce at 2.24 Å
b) P6_3mc, 40.0 Å³ per formula unit, energy above the lowest 68.7 kJ/mol; a = 3.689 Å, c = 6.780 Å
   Ce (0.333, 0.667, 0.346): 7 O at 2.24–2.44 Å
   O (0.333, 0.667, 0.705): 4 Ce at 2.33–2.44 Å
   O (0.000, 0.000, 0.449): 3 Ce at 2.24 Å
c) Fm-3m, 39.1 Å³ per formula unit, energy above the lowest 0.0 kJ/mol; a = 5.389 Å
   Ce (0.000, 0.500, 0.000): 8 O at 2.33 Å
   O (0.750, 0.250, 0.250): 4 Ce at 2.33 Å


## Polymorphs of CeOF

A) P4/nmm, 46.0 Å³ per formula unit, relative energy 1.5 kJ/mol; a = 4.011 Å, c = 5.720 Å; origin choice 2
   Ce (0.250, 0.250, 0.716): 4 O at 2.35 Å, 4 F at 2.58 Å
   O (0.250, 0.750, 0.500): 4 Ce at 2.35 Å
   F (0.250, 0.750, 0.000): 4 Ce at 2.58 Å

B) P4/nmm, 45.6 Å³ per formula unit, relative energy 31.2 kJ/mol; a = 3.920 Å, c = 5.930 Å; origin choice 2
   Ce (0.250, 0.250, 0.208): 4 O at 2.32 Å, 5 F at 2.40–2.97 Å
   O (0.250, 0.750, 0.000): 4 Ce at 2.32 Å
   F (0.250, 0.250, 0.614): 5 Ce at 2.40–2.97 Å

C) F-43m, 45.1 Å³ per formula unit, relative energy 13.7 kJ/mol; a = 5.649 Å
   Ce (0.000, 0.000, 0.000): 4 O at 2.45 Å, 4 F at 2.45 Å
   O (0.750, 0.250, 0.250): 4 Ce at 2.45 Å
   F (0.250, 0.750, 0.750): 4 Ce at 2.45 Å

D) R-3m, 45.4 Å³ per formula unit, relative energy 0.0 kJ/mol; a = 3.981 Å, c = 19.858 Å
   Ce (0.000, 0.000, 0.242): 4 O at 2.38 Å, 4 F at 2.54 Å
   O (0.000, 0.000, 0.122): 4 Ce at 2.38 Å
   F (0.333, 0.667, 0.037): 4 Ce at 2.54 Å